## Relaxed crystal structure (calculated, from a machine-learned potential, ±1.2 kcal/mol per atom)

### Ce2NiGa10
Space group I4/mmm (No. 139), 26 atoms in the conventional cell
Cell: a = 4.283 Å, c = 26.169 Å
Ce ×4 at 0.0000 0.0000 0.6430; neighbours 16 Ga at 3.20–3.52 Å, 1 Ni at 3.74 Å, 4 Ce at 4.28 Å
Ga ×4 at 0.0000 0.0000 0.8043; neighbours 5 Ga at 2.40–2.57 Å, 4 Ce at 3.33 Å
Ga ×4 at 0.0000 0.5000 0.7500; neighbours 8 Ga at 2.57–3.03 Å, 4 Ce at 3.52 Å
Ga ×8 at 0.0000 0.5000 0.9514; neighbours 2 Ni at 2.49 Å, 7 Ga at 2.55–3.03 Å, 2 Ce at 3.27 Å
Ga ×4 at 0.5000 0.5000 0.6041; neighbours 5 Ga at 2.40–2.59 Å, 4 Ce at 3.20 Å
Ni ×2 at 0.0000 0.0000 0.5000; neighbours 8 Ga at 2.49 Å, 2 Ce at 3.74 Å
Volume 240.0 Å³ per formula unit, formation energy -161 kcal/mol